Relaxed crystal structures (computed, ±0.05 eV per atom)

Pb2SO4F2
Space group C2/c (No. 15), 36 atoms in the conventional cell
Cell: a = 14.169 Å, b = 4.401 Å, c = 8.579 Å, β = 107.93 °
Pb ×8 at 0.6552 0.9885 0.5763; neighbours 4 F at 2.44–2.62 Å, 4 O at 2.51–2.82 Å
S ×4 at 0.0000 0.0463 0.7500; neighbours 4 O at 1.47–1.49 Å
O ×8 at 0.5904 0.6396 0.2870; neighbours 1 S at 1.47 Å, 2 Pb at 2.79–2.82 Å
O ×8 at 0.9942 0.7552 0.1071; neighbours 1 S at 1.49 Å, 2 Pb at 2.51–2.61 Å
F ×8 at 0.7528 0.0348 0.3793; neighbours 4 Pb at 2.44–2.62 Å
Volume 127.3 Å³ per formula unit, formation energy -16.62 eV per formula unit

---

Hf3Nb2Ge4
Space group Pnma (No. 62), 36 atoms in the conventional cell
Cell: a = 6.850 Å, b = 13.217 Å, c = 6.957 Å
Hf ×8 at 0.4899 0.4075 0.3267; neighbours 7 Ge at 2.77–2.96 Å, 5 Nb at 3.21–3.74 Å, 6 Hf at 3.30–4.16 Å
Hf ×4 at 0.6701 0.7500 0.0056; neighbours 6 Ge at 2.68–2.81 Å, 4 Nb at 3.02–3.05 Å, 4 Hf at 3.30–3.36 Å
Nb ×8 at 0.1561 0.3767 0.6710; neighbours 6 Ge at 2.57–2.77 Å, 7 Hf at 3.02–3.74 Å, 3 Nb at 3.35–3.60 Å
Ge ×4 at 0.4541 0.2500 0.6151; neighbours 1 Ge at 2.55 Å, 4 Nb at 2.63–2.67 Å, 4 Hf at 2.68–2.90 Å
Ge ×8 at 0.3173 0.0382 0.9627; neighbours 3 Nb at 2.57–2.74 Å, 1 Ge at 2.75 Å, 5 Hf at 2.77–2.96 Å
Ge ×4 at 0.3082 0.7500 0.8560; neighbours 1 Ge at 2.55 Å, 6 Hf at 2.69–2.92 Å, 2 Nb at 2.77 Å
Volume 157.5 Å³ per formula unit, formation energy -6.87 eV per formula unit